# Relaxed crystal structures (computed, ±5 kJ/mol per atom)

SiO2
Space group P1 (No. 1), 18 atoms in the conventional cell
Cell: a = 4.820 Å, b = 7.094 Å, c = 7.213 Å, α = 72.47 °, β = 71.61 °, γ = 77.19 °
Si ×1 at 0.0977 0.9443 0.3921
Si ×1 at 0.5733 0.1140 0.7273
Si ×1 at 0.7849 0.5433 0.1333
Si ×1 at 0.3649 0.7275 0.8904
Si ×1 at 0.4935 0.5565 0.5521
Si ×1 at 0.6863 0.1124 0.1375
O ×1 at 0.3306 0.9644 0.7919
O ×1 at 0.5870 0.6202 0.7188
O ×1 at 0.0673 0.6299 0.9683
O ×1 at 0.7695 0.3236 0.1249
O ×1 at 0.2209 0.7178 0.4929
O ×1 at 0.9379 0.9468 0.2232
O ×1 at 0.4076 0.3333 0.6451
O ×1 at 0.6851 0.1056 0.9181
O ×1 at 0.5001 0.6881 0.0773
O ×1 at 0.7719 0.5487 0.3571
O ×1 at 0.3658 0.0768 0.2916
O ×1 at 0.8557 0.0470 0.5580
Volume 36.8 Å³ per formula unit, formation energy -910 kJ/mol

---

Ca3Au9Ge2
Space group Pnnm (No. 58), 28 atoms in the conventional cell
Cell: a = 9.326 Å, b = 13.396 Å, c = 4.431 Å
Ca ×4 at 0.4924 0.6864 0.0000
Ca ×2 at 0.5000 0.0000 0.0000
Ge ×4 at 0.8401 0.6839 0.0000
Au ×4 at 0.7099 0.5020 0.0000
Au ×4 at 0.7758 0.8685 0.0000
Au ×4 at 0.7662 0.1325 0.0000
Au ×4 at 0.1033 0.6630 0.0000
Au ×2 at 0.5000 0.5000 0.5000
Volume 276.8 Å³ per formula unit, formation energy -612 kJ/mol

---

KW3Cl9
Space group C2/m (No. 12), 52 atoms in the conventional cell
Cell: a = 9.167 Å, b = 15.602 Å, c = 8.497 Å, β = 90.16 °
K ×4 at 0.5000 0.8323 0.0000
W ×4 at 0.1815 0.0000 0.3607
W ×8 at 0.9067 0.0863 0.3565
Cl ×8 at 0.7981 0.2019 0.1936
Cl ×4 at 0.4019 0.0000 0.1953
Cl ×8 at 0.6842 0.1051 0.4972
Cl ×4 at 0.5000 0.7065 0.5000
Cl ×8 at 0.6028 0.3945 0.1746
Cl ×4 at 0.7834 0.0000 0.1645
Volume 303.8 Å³ per formula unit, formation energy -1417 kJ/mol

---

SmLuSe3
Space group P2_1/m (No. 11), 20 atoms in the conventional cell
Cell: a = 11.406 Å, b = 4.051 Å, c = 11.693 Å, β = 108.76 °
Sm ×2 at 0.3189 0.2500 0.9974
Sm ×2 at 0.9504 0.2500 0.8032
Lu ×2 at 0.8420 0.2500 0.4180
Lu ×2 at 0.5625 0.2500 0.6634
Se ×2 at 0.6065 0.2500 0.4396
Se ×2 at 0.2626 0.2500 0.2308
Se ×2 at 0.1895 0.2500 0.7439
Se ×2 at 0.0824 0.2500 0.4049
Se ×2 at 0.8873 0.2500 0.0362
Se ×2 at 0.5130 0.2500 0.8766
Volume 127.9 Å³ per formula unit, formation energy -1037 kJ/mol

---

Kr
Space group P6_3/mmc (No. 194), 2 atoms in the conventional cell
Cell: a = 3.997 Å, c = 6.482 Å
Kr ×2 at 0.3333 0.6667 0.2500
Volume 44.8 Å³ per formula unit, formation energy 0 kJ/mol

---

Cu5H2Si4O14
Space group Pbca (No. 61), 100 atoms in the conventional cell
Cell: a = 5.395 Å, b = 21.034 Å, c = 9.889 Å
Cu ×4 at 0.0000 0.0000 0.0000
Cu ×8 at 0.4913 0.9702 0.8304
Cu ×8 at 0.9756 0.2658 0.7501
Si ×8 at 0.2277 0.1409 0.0665
Si ×8 at 0.7243 0.1547 0.9075
H ×8 at 0.7120 0.4375 0.2748
O ×8 at 0.2435 0.0643 0.0679
O ×8 at 0.7200 0.0801 0.8673
O ×8 at 0.2248 0.1714 0.2169
O ×8 at 0.4782 0.1699 0.9966
O ×8 at 0.9761 0.1659 0.9940
O ×8 at 0.7262 0.2033 0.7823
O ×8 at 0.8326 0.0037 0.1742
Volume 280.6 Å³ per formula unit, formation energy -4568 kJ/mol